Relaxed crystal structure (computed, from a machine-learned potential, ±0.05 eV/atom)

PmBi3
Space group P6_3/mmc (No. 194), 8 atoms in the conventional cell
Cell: a = 6.750 Å, c = 5.996 Å
Pm ×2 at 0.6667 0.3333 0.2500; neighbours 12 Bi at 3.38–3.54 Å, 6 Pm at 4.92 Å
Bi ×6 at 0.3461 0.1730 0.7500; neighbours 8 Bi at 3.25–3.62 Å, 4 Pm at 3.38–3.54 Å
Volume 118.3 Å³ per formula unit, formation energy −0.540 eV/atom

Relaxed crystal structures (±0.05 eV per atom)

### Pr4Bi3
Space group I-43d (No. 220), 28 atoms in the conventional cell
Cell: a = 9.541 Å
Pr ×16; neighbours 6 Bi at 3.19–3.42 Å, 11 Pr at 3.66–4.57 Å
Bi ×12; neighbours 8 Pr at 3.19–3.42 Å
Volume 217.1 Å³ per formula unit, formation energy -7.61 eV per formula unit
Same arrangement of atoms: Y4Sb3, Sc4C3, Ce4Ge3, Sm4As3

### Pr5Bi3
Space group P6_3/mcm (No. 193), 16 atoms in the conventional cell
Cell: a = 9.406 Å, c = 6.480 Å
Pr ×4; neighbours 8 Pr at 3.24–3.95 Å, 6 Bi at 3.33 Å
Pr ×6; neighbours 5 Bi at 3.20–3.50 Å, 10 Pr at 3.95–4.04 Å
Bi ×6; neighbours 9 Pr at 3.20–3.50 Å
Volume 248.2 Å³ per formula unit, formation energy -7.89 eV per formula unit
Same arrangement of atoms: Ho5Pt3, Sc5Ga3, Gd5Pb3, Sm5Sn3

### PrRhBi
Space group Pnma (No. 62), 12 atoms in the conventional cell
Cell: a = 7.370 Å, b = 4.719 Å, c = 7.914 Å
Pr ×4; neighbours 6 Rh at 3.02–3.42 Å, 6 Bi at 3.24–3.35 Å, 6 Pr at 3.77–4.72 Å
Bi ×4; neighbours 4 Rh at 2.72–2.90 Å, 6 Pr at 3.24–3.35 Å
Rh ×4; neighbours 4 Bi at 2.72–2.90 Å, 6 Pr at 3.02–3.42 Å
Volume 68.8 Å³ per formula unit, formation energy -2.69 eV per formula unit